Crystal structures (computed, machine-learned potential, ±0.03 eV per atom)

### Li3CoMnO5
Space group Cm (No. 8), 40 atoms in the conventional cell
Cell: a = 15.025 Å, b = 2.839 Å, c = 8.110 Å, β = 104.74 °
Li ×2 at 0.5973 0.0000 0.3056; neighbours 6 O at 1.92–2.21 Å
Li ×2 at 0.9021 0.5000 0.7000; neighbours 6 O at 1.99–2.15 Å
Li ×2 at 0.6955 0.5000 0.0826; neighbours 6 O at 1.93–2.23 Å
Li ×2 at 0.5103 0.5000 0.5142; neighbours 6 O at 1.97–2.26 Å
Li ×2 at 0.7971 0.0000 0.9071; neighbours 6 O at 1.95–2.33 Å
Li ×2 at 0.5950 0.0000 0.7982; neighbours 6 O at 2.02–2.14 Å
Mn ×2 at 0.5010 0.5000 0.9936; neighbours 6 O at 1.78–2.00 Å
Mn ×2 at 0.7996 0.0000 0.3949; neighbours 6 O at 1.84–1.94 Å
Co ×2 at 0.9016 0.5000 0.1997; neighbours 6 O at 1.91–1.93 Å
Co ×2 at 0.6948 0.5000 0.6277; neighbours 6 O at 1.76–2.40 Å
O ×2 at 0.9096 0.5000 0.9686; neighbours 1 Co at 1.91 Å, 2 Mn at 1.95 Å, 3 Li at 2.15 Å
O ×2 at 0.7136 0.5000 0.3428; neighbours 2 Mn at 1.89 Å, 3 Li at 2.06–2.21 Å, 1 Co at 2.40 Å
O ×2 at 0.9969 0.0000 0.7723; neighbours 1 Mn at 1.78 Å, 5 Li at 1.99–2.15 Å
O ×2 at 0.8125 0.0000 0.1637; neighbours 2 Co at 1.92 Å, 1 Mn at 1.93 Å, 3 Li at 2.04–2.23 Å
O ×2 at 0.6036 0.0000 0.5456; neighbours 4 Li at 1.92–2.09 Å, 2 Co at 1.97 Å
O ×2 at 0.7962 0.0000 0.6196; neighbours 1 Mn at 1.84 Å, 2 Co at 2.10 Å, 3 Li at 2.11–2.33 Å
O ×2 at 0.5876 0.0000 0.0489; neighbours 2 Mn at 1.90 Å, 4 Li at 2.05–2.12 Å
O ×2 at 0.8905 0.5000 0.4311; neighbours 1 Co at 1.93 Å, 2 Mn at 1.94 Å, 3 Li at 2.14–2.26 Å
O ×2 at 0.7053 0.5000 0.8494; neighbours 1 Co at 1.76 Å, 5 Li at 1.93–2.14 Å
O ×2 at 0.9894 0.0000 0.2343; neighbours 2 Co at 1.91 Å, 1 Mn at 2.00 Å, 3 Li at 2.12–2.21 Å
Volume 83.6 Å³ per formula unit, formation energy −19.51 eV per formula unit

### Li9Co5Mn2O16
Space group Cm (No. 8), 64 atoms in the conventional cell
Cell: a = 20.610 Å, b = 2.818 Å, c = 9.890 Å, β = 113.83 °
Li ×2 at 0.6399 0.0000 0.2073; neighbours 6 O at 1.97–2.28 Å
Li ×2 at 0.8570 0.0000 0.5336; neighbours 5 O at 1.92–2.28 Å
Li ×2 at 0.6318 0.5000 0.9423; neighbours 6 O at 1.93–2.27 Å
Li ×2 at 0.6329 0.5000 0.4415; neighbours 6 O at 1.90–2.24 Å
Li ×2 at 0.8705 0.5000 0.8039; neighbours 6 O at 1.93–2.27 Å
Li ×2 at 0.6287 0.0000 0.6918; neighbours 6 O at 2.03–2.17 Å
Li ×2 at 0.8691 0.0000 0.0592; neighbours 6 O at 2.02–2.19 Å
Li ×2 at 0.8672 0.5000 0.3032; neighbours 6 O at 1.91–2.22 Å
Li ×2 at 0.7491 0.5000 0.3725; neighbours 6 O at 2.03–2.06 Å
Mn ×2 at 0.5023 0.5000 0.0082; neighbours 6 O at 1.85–1.93 Å, 2 Mn at 2.82 Å
Mn ×2 at 0.9984 0.0000 0.4984; neighbours 6 O at 1.86–1.93 Å, 2 Mn at 2.82 Å
Co ×2 at 0.9985 0.5000 0.7511; neighbours 6 O at 2.02–2.14 Å
Co ×2 at 0.7507 0.0000 0.1268; neighbours 6 O at 1.81–1.99 Å
Co ×2 at 0.7498 0.5000 0.8730; neighbours 6 O at 1.91 Å
Co ×2 at 0.5013 0.0000 0.2537; neighbours 6 O at 1.90 Å
Co ×2 at 0.7495 0.0000 0.6200; neighbours 6 O at 1.82–1.99 Å
O ×2 at 0.5588 0.0000 0.9857; neighbours 2 Mn at 1.90 Å, 1 Co at 2.14 Å, 3 Li at 2.15–2.23 Å
O ×2 at 0.8085 0.0000 0.3219; neighbours 1 Co at 1.81 Å, 5 Li at 1.91–2.06 Å
O ×2 at 0.5568 0.5000 0.6996; neighbours 1 Mn at 1.86 Å, 2 Co at 2.04 Å, 3 Li at 2.07–2.27 Å
O ×2 at 0.5554 0.5000 0.2199; neighbours 2 Co at 1.91 Å, 1 Mn at 1.93 Å, 3 Li at 2.13–2.28 Å
O ×2 at 0.8063 0.5000 0.5975; neighbours 2 Co at 1.90 Å, 4 Li at 1.93–2.05 Å
O ×2 at 0.5532 0.0000 0.4630; neighbours 1 Co at 1.91 Å, 2 Mn at 1.92 Å, 3 Li at 2.17–2.24 Å
O ×2 at 0.8041 0.0000 0.8381; neighbours 3 Co at 1.92–1.99 Å, 3 Li at 2.05–2.09 Å
O ×2 at 0.8041 0.5000 0.0824; neighbours 3 Co at 1.92–1.94 Å, 3 Li at 2.02–2.04 Å
O ×2 at 0.6911 0.0000 0.4239; neighbours 1 Co at 1.82 Å, 5 Li at 1.90–2.04 Å
O ×2 at 0.9438 0.0000 0.8087; neighbours 1 Mn at 1.85 Å, 2 Co at 2.02 Å, 2 Li at 2.05 Å
O ×2 at 0.6944 0.5000 0.1491; neighbours 2 Co at 1.89 Å, 4 Li at 1.93–2.03 Å
O ×2 at 0.6964 0.5000 0.6638; neighbours 3 Co at 1.91–1.94 Å, 3 Li at 2.05–2.08 Å
O ×2 at 0.9474 0.5000 0.0455; neighbours 1 Co at 1.90 Å, 2 Mn at 1.93 Å, 3 Li at 2.19–2.27 Å
O ×2 at 0.6952 0.0000 0.9095; neighbours 3 Co at 1.93–1.99 Å, 3 Li at 2.03 Å
O ×2 at 0.9468 0.0000 0.2860; neighbours 2 Co at 1.91 Å, 1 Mn at 1.93 Å, 3 Li at 2.17–2.22 Å
O ×2 at 0.9412 0.5000 0.5188; neighbours 2 Mn at 1.90 Å, 3 Li at 2.06–2.28 Å, 1 Co at 2.12 Å
Volume 262.7 Å³ per formula unit, formation energy −58.82 eV per formula unit

### Li7Co3Mn2O12
Space group C2/m (No. 12), 48 atoms in the conventional cell
Cell: a = 4.986 Å, b = 2.796 Å, c = 28.868 Å, β = 91.57 °
Li ×4 at 0.3405 0.0000 0.5799; neighbours 6 O at 2.07–2.14 Å
Li ×4 at 0.0261 0.0000 0.2500; neighbours 6 O at 2.04–2.12 Å
Li ×4 at 0.3545 0.0000 0.0862; neighbours 6 O at 2.00–2.30 Å
Li ×2 at 0.0000 0.0000 0.0000; neighbours 6 O at 2.10–2.12 Å
Mn ×4 at 0.1566 0.5000 0.6644; neighbours 6 O at 1.91–2.18 Å, 2 Mn at 2.80 Å
Co ×2 at 0.5000 0.5000 0.5000; neighbours 6 O at 1.92–1.93 Å
Co ×4 at 0.1834 0.5000 0.1713; neighbours 6 O at 1.90–1.94 Å
O ×4 at 0.0217 0.0000 0.6246; neighbours 3 Mn at 1.92–2.18 Å, 3 Li at 2.08–2.09 Å
O ×4 at 0.3257 0.0000 0.4651; neighbours 3 Co at 1.92–1.93 Å, 3 Li at 2.07–2.14 Å
O ×4 at 0.2074 0.5000 0.2964; neighbours 3 Mn at 1.91–2.17 Å, 3 Li at 2.11–2.12 Å
O ×4 at 0.0091 0.0000 0.1374; neighbours 3 Co at 1.90–1.92 Å, 3 Li at 2.16–2.30 Å
O ×4 at 0.3250 0.0000 0.9542; neighbours 6 Li at 2.00–2.12 Å
O ×4 at 0.1425 0.5000 0.7933; neighbours 3 Co at 1.92–1.94 Å, 3 Li at 2.04–2.10 Å
Volume 201.2 Å³ per formula unit, formation energy −42.88 eV per formula unit

### Li9Co5Mn2O16
Space group Cm (No. 8), 64 atoms in the conventional cell
Cell: a = 14.766 Å, b = 2.807 Å, c = 12.407 Å, β = 91.35 °
Li ×2 at 0.5642 0.0000 0.1918; neighbours 6 O at 1.94–2.12 Å
Li ×2 at 0.6868 0.0000 0.5639; neighbours 6 O at 1.96–2.15 Å
Li ×2 at 0.8101 0.0000 0.9321; neighbours 6 O at 2.01–2.14 Å
Li ×2 at 0.9352 0.0000 0.3309; neighbours 6 O at 1.92–2.35 Å
Li ×2 at 0.5581 0.5000 0.6716; neighbours 6 O at 2.01–2.29 Å
Li ×2 at 0.6906 0.5000 0.0642; neighbours 6 O at 2.04–2.12 Å
Li ×2 at 0.8161 0.5000 0.4463; neighbours 6 O at 1.92–2.23 Å
Li ×2 at 0.9348 0.5000 0.8027; neighbours 6 O at 1.90–2.17 Å
Li ×2 at 0.9973 0.5000 0.5029; neighbours 6 O at 1.96–2.08 Å
Mn ×2 at 0.5001 0.5000 0.9989; neighbours 6 O at 1.89–1.93 Å, 2 Mn at 2.81 Å
Mn ×2 at 0.6229 0.5000 0.3801; neighbours 6 O at 1.76–2.03 Å, 2 Mn at 2.81 Å
Co ×2 at 0.7499 0.5000 0.7502; neighbours 6 O at 1.89–1.94 Å
Co ×2 at 0.8751 0.5000 0.1246; neighbours 6 O at 1.89–1.95 Å
Co ×2 at 0.6253 0.0000 0.8743; neighbours 6 O at 1.88–1.96 Å
Co ×2 at 0.7509 0.0000 0.2487; neighbours 6 O at 1.91 Å
Co ×2 at 0.8766 0.0000 0.6227; neighbours 6 O at 1.83–1.99 Å
O ×2 at 0.5879 0.0000 0.0247; neighbours 2 Mn at 1.93 Å, 1 Co at 1.96 Å, 3 Li at 2.11 Å
O ×2 at 0.7128 0.0000 0.3943; neighbours 1 Co at 1.91 Å, 2 Mn at 1.94 Å, 3 Li at 2.15 Å
O ×2 at 0.8361 0.0000 0.7741; neighbours 3 Co at 1.91–1.99 Å, 3 Li at 2.01–2.05 Å
O ×2 at 0.9630 0.0000 0.1451; neighbours 1 Mn at 1.91 Å, 2 Co at 1.92 Å, 3 Li at 2.12–2.35 Å
O ×2 at 0.6009 0.5000 0.5193; neighbours 1 Mn at 1.76 Å, 5 Li at 1.96–2.08 Å
O ×2 at 0.7109 0.5000 0.8981; neighbours 3 Co at 1.91–1.94 Å, 3 Li at 2.07–2.09 Å
O ×2 at 0.8377 0.5000 0.2690; neighbours 3 Co at 1.89–1.91 Å, 3 Li at 2.14–2.23 Å
O ×2 at 0.9600 0.5000 0.6537; neighbours 4 Li at 1.90–2.03 Å, 2 Co at 1.90 Å
O ×2 at 0.5409 0.0000 0.3452; neighbours 2 Mn at 1.90 Å, 4 Li at 1.94–2.10 Å
O ×2 at 0.6627 0.0000 0.7300; neighbours 3 Co at 1.88–1.92 Å, 3 Li at 2.10–2.20 Å
O ×2 at 0.7894 0.0000 0.1020; neighbours 3 Co at 1.91 Å, 3 Li at 2.07–2.14 Å
O ×2 at 0.9015 0.0000 0.4792; neighbours 1 Co at 1.83 Å, 5 Li at 1.92–2.01 Å
O ×2 at 0.5374 0.5000 0.8539; neighbours 1 Mn at 1.89 Å, 2 Co at 1.92 Å, 3 Li at 2.15–2.29 Å
O ×2 at 0.6643 0.5000 0.2249; neighbours 2 Co at 1.92 Å, 1 Mn at 2.03 Å, 3 Li at 2.04–2.07 Å
O ×2 at 0.7879 0.5000 0.6060; neighbours 3 Co at 1.89–1.93 Å, 3 Li at 2.03–2.11 Å
O ×2 at 0.9121 0.5000 0.9745; neighbours 2 Mn at 1.93 Å, 1 Co at 1.95 Å, 3 Li at 2.12–2.17 Å
Volume 257.0 Å³ per formula unit, formation energy −60.03 eV per formula unit

### Li9Co5Mn2O16
Space group Pm (No. 6), 32 atoms in the conventional cell
Cell: a = 9.750 Å, b = 2.815 Å, c = 9.931 Å, β = 108.84 °
Li ×1 at 0.0048 0.5000 0.2611; neighbours 6 O at 1.91–2.17 Å
Li ×1 at 0.9964 0.5000 0.7416; neighbours 6 O at 1.94–2.15 Å
Li ×1 at 0.7430 0.0000 0.2501; neighbours 6 O at 2.00–2.15 Å
Li ×1 at 0.7350 0.0000 0.7366; neighbours 6 O at 1.98–2.23 Å
Li ×1 at 0.4981 0.5000 0.2575; neighbours 6 O at 1.92–2.19 Å
Li ×1 at 0.4912 0.5000 0.7332; neighbours 6 O at 1.88–2.24 Å
Li ×1 at 0.2584 0.0000 0.2842; neighbours 6 O at 1.94–2.35 Å
Li ×1 at 0.2642 0.0000 0.7329; neighbours 6 O at 1.87–2.38 Å
Li ×1 at 0.2625 0.5000 0.5077; neighbours 6 O at 1.96–2.14 Å
Mn ×1 at 0.0003 0.0000 0.0015; neighbours 6 O at 1.89–1.92 Å, 2 Mn at 2.81 Å
Mn ×1 at 0.0061 0.0000 0.4971; neighbours 6 O at 1.77–2.01 Å, 2 Mn at 2.81 Å
Co ×1 at 0.7484 0.5000 0.9990; neighbours 6 O at 1.89–1.95 Å
Co ×1 at 0.7489 0.5000 0.4992; neighbours 6 O at 1.88–1.93 Å
Co ×1 at 0.4992 0.0000 0.9983; neighbours 6 O at 1.91–1.92 Å
Co ×1 at 0.4971 0.0000 0.5005; neighbours 6 O at 1.86–1.98 Å
Co ×1 at 0.2513 0.5000 0.0010; neighbours 6 O at 1.89–1.96 Å
O ×1 at 0.1164 0.5000 0.1109; neighbours 2 Mn at 1.91 Å, 1 Co at 1.96 Å, 3 Li at 2.11–2.31 Å
O ×1 at 0.1100 0.5000 0.6134; neighbours 2 Mn at 1.89 Å, 4 Li at 1.94–2.12 Å
O ×1 at 0.8697 0.0000 0.1083; neighbours 1 Mn at 1.90 Å, 2 Co at 1.93 Å, 3 Li at 2.15–2.17 Å
O ×1 at 0.8680 0.0000 0.6100; neighbours 2 Co at 1.93 Å, 1 Mn at 2.01 Å, 3 Li at 2.05–2.08 Å
O ×1 at 0.6195 0.5000 0.1062; neighbours 3 Co at 1.89–1.92 Å, 3 Li at 2.09–2.19 Å
O ×1 at 0.6225 0.5000 0.6082; neighbours 3 Co at 1.88–1.94 Å, 3 Li at 1.98–2.05 Å
O ×1 at 0.3687 0.0000 0.1057; neighbours 3 Co at 1.90 Å, 3 Li at 2.15–2.35 Å
O ×1 at 0.3860 0.0000 0.6213; neighbours 1 Co at 1.86 Å, 5 Li at 1.87–1.96 Å
O ×1 at 0.8793 0.5000 0.3891; neighbours 1 Co at 1.93 Å, 2 Mn at 1.95 Å, 3 Li at 2.03–2.11 Å
O ×1 at 0.8832 0.5000 0.8901; neighbours 2 Mn at 1.92 Å, 1 Co at 1.95 Å, 3 Li at 2.11–2.23 Å
O ×1 at 0.6335 0.0000 0.3893; neighbours 3 Co at 1.91–1.98 Å, 3 Li at 2.00–2.08 Å
O ×1 at 0.6336 0.0000 0.8932; neighbours 3 Co at 1.89–1.92 Å, 3 Li at 2.09–2.24 Å
O ×1 at 0.3879 0.5000 0.3862; neighbours 2 Co at 1.90 Å, 4 Li at 1.92–1.98 Å
O ×1 at 0.3789 0.5000 0.8932; neighbours 3 Co at 1.89–1.91 Å, 3 Li at 2.15–2.20 Å
O ×1 at 0.1104 0.0000 0.3806; neighbours 1 Mn at 1.77 Å, 5 Li at 1.91–2.14 Å
O ×1 at 0.1277 0.0000 0.8929; neighbours 1 Mn at 1.89 Å, 2 Co at 1.94 Å, 3 Li at 2.15–2.38 Å
Volume 257.9 Å³ per formula unit, formation energy −60.11 eV per formula unit

### Li9Co5Mn2O16
Space group P2/m (No. 10), 32 atoms in the conventional cell
Cell: a = 4.851 Å, b = 5.628 Å, c = 9.524 Å, β = 99.84 °
Li ×2 at 0.7496 0.0000 0.2386; neighbours 6 O at 1.93–2.17 Å
Li ×4 at 0.7566 0.7352 0.7663; neighbours 6 O at 1.96–2.25 Å
Li ×2 at 0.7586 0.5000 0.2308; neighbours 6 O at 1.92–2.25 Å
Li ×1 at 0.0000 0.5000 0.0000; neighbours 6 O at 2.01–2.03 Å
Mn ×1 at 0.0000 0.0000 0.0000; neighbours 6 O at 1.90 Å
Mn ×1 at 0.5000 0.0000 0.5000; neighbours 6 O at 1.90 Å
Co ×2 at 0.0000 0.7490 0.5000; neighbours 6 O at 1.90–1.92 Å
Co ×1 at 0.5000 0.5000 0.5000; neighbours 6 O at 1.91 Å
Co ×2 at 0.5000 0.2536 0.0000; neighbours 6 O at 1.89–1.96 Å
O ×4 at 0.8682 0.2364 0.1144; neighbours 1 Mn at 1.90 Å, 1 Co at 1.93 Å, 4 Li at 1.93–2.01 Å
O ×2 at 0.8673 0.0000 0.6080; neighbours 1 Mn at 1.90 Å, 2 Co at 1.92 Å, 3 Li at 2.16–2.25 Å
O ×2 at 0.3663 0.0000 0.1117; neighbours 1 Mn at 1.91 Å, 2 Co at 1.96 Å, 3 Li at 2.04 Å
O ×4 at 0.3711 0.7515 0.6081; neighbours 1 Mn at 1.90 Å, 2 Co at 1.91 Å, 3 Li at 2.17–2.25 Å
O ×2 at 0.3928 0.5000 0.1144; neighbours 2 Co at 1.89 Å, 4 Li at 1.92–2.03 Å
O ×2 at 0.8696 0.5000 0.6073; neighbours 3 Co at 1.90 Å, 3 Li at 2.15 Å
Volume 256.2 Å³ per formula unit, formation energy −60.87 eV per formula unit

### Li7CoMn4O12
Space group P1 (No. 1), 24 atoms in the conventional cell
Cell: a = 5.037 Å, b = 5.682 Å, c = 7.551 Å, α = 99.73 °, β = 108.74 °, γ = 90.51 °
Li ×1 at 0.5100 0.2546 0.9983; neighbours 6 O at 2.04–2.27 Å
Li ×1 at 0.1532 0.4213 0.6827; neighbours 6 O at 1.99–2.29 Å
Li ×1 at 0.8458 0.5771 0.3222; neighbours 6 O at 2.02–2.27 Å
Li ×1 at 0.4979 0.7375 0.0011; neighbours 6 O at 1.99–2.29 Å
Li ×1 at 0.1566 0.9232 0.6686; neighbours 6 O at 2.01–2.12 Å
Li ×1 at 0.8429 0.0765 0.3286; neighbours 6 O at 1.99–2.27 Å
Li ×1 at 0.9959 0.4960 0.9969; neighbours 6 O at 2.00–2.17 Å
Mn ×1 at 0.0023 0.0031 0.9984; neighbours 6 O at 1.89–2.15 Å
Mn ×1 at 0.3364 0.3331 0.3290; neighbours 6 O at 1.90–2.11 Å
Mn ×1 at 0.6585 0.6692 0.6732; neighbours 6 O at 1.86–1.96 Å
Mn ×1 at 0.3405 0.8320 0.3293; neighbours 6 O at 1.86–1.95 Å
Co ×1 at 0.6589 0.1685 0.6680; neighbours 6 O at 1.92–1.95 Å
O ×1 at 0.9507 0.2802 0.1698; neighbours 2 Mn at 1.92–1.94 Å, 4 Li at 1.99–2.17 Å
O ×1 at 0.5730 0.4556 0.8132; neighbours 1 Mn at 1.87 Å, 1 Co at 1.94 Å, 4 Li at 2.02–2.12 Å
O ×1 at 0.2710 0.6459 0.5008; neighbours 3 Mn at 1.91–2.11 Å, 3 Li at 2.06–2.23 Å
O ×1 at 0.9652 0.8020 0.1763; neighbours 2 Mn at 1.86–1.95 Å, 4 Li at 2.00–2.29 Å
O ×1 at 0.5742 0.9493 0.8153; neighbours 2 Mn at 1.90–2.14 Å, 1 Co at 1.93 Å, 3 Li at 2.03–2.12 Å
O ×1 at 0.2781 0.1199 0.4886; neighbours 2 Mn at 1.93–1.95 Å, 1 Co at 1.95 Å, 3 Li at 2.12–2.29 Å
O ×1 at 0.0441 0.1980 0.8277; neighbours 1 Mn at 1.89 Å, 1 Co at 1.92 Å, 4 Li at 1.99–2.27 Å
O ×1 at 0.7266 0.3867 0.5147; neighbours 1 Co at 1.93 Å, 2 Mn at 1.94–2.00 Å, 3 Li at 2.10–2.27 Å
O ×1 at 0.4264 0.5510 0.1880; neighbours 2 Mn at 1.90 Å, 4 Li at 2.02–2.17 Å
O ×1 at 0.0352 0.7173 0.8247; neighbours 2 Mn at 1.86–1.95 Å, 4 Li at 2.01–2.27 Å
O ×1 at 0.7214 0.8813 0.5101; neighbours 1 Co at 1.94 Å, 2 Mn at 1.95 Å, 3 Li at 2.12–2.27 Å
O ×1 at 0.4352 0.0208 0.1747; neighbours 3 Mn at 1.87–2.15 Å, 3 Li at 1.99–2.14 Å
Volume 201.3 Å³ per formula unit, formation energy −50.40 eV per formula unit

### Li9Co5Mn2O16
Space group P2 (No. 3), 32 atoms in the conventional cell
Cell: a = 4.850 Å, b = 11.274 Å, c = 4.939 Å, β = 108.57 °
Li ×1 at 0.0000 0.8628 0.0000; neighbours 6 O at 1.96–2.24 Å
Li ×1 at 0.5000 0.7542 0.0000; neighbours 6 O at 2.07–2.16 Å
Li ×1 at 0.0000 0.6341 0.0000; neighbours 6 O at 1.94–2.19 Å
Li ×1 at 0.5000 0.5110 0.0000; neighbours 6 O at 2.02–2.19 Å
Li ×1 at 0.0000 0.3846 0.0000; neighbours 6 O at 2.01–2.14 Å
Li ×1 at 0.5000 0.2492 0.0000; neighbours 6 O at 2.06–2.09 Å
Li ×1 at 0.0000 0.1171 0.0000; neighbours 6 O at 1.94–2.16 Å
Li ×1 at 0.5000 0.9869 0.0000; neighbours 6 O at 1.99–2.22 Å
Li ×1 at 0.5000 0.8695 0.5000; neighbours 6 O at 1.97–2.07 Å
Mn ×1 at 0.0000 0.9929 0.5000; neighbours 6 O at 1.83–2.02 Å
Mn ×1 at 0.0000 0.2510 0.5000; neighbours 6 O at 1.89–1.91 Å
Co ×1 at 0.0000 0.7501 0.5000; neighbours 6 O at 1.92–1.93 Å
Co ×1 at 0.5000 0.6267 0.5000; neighbours 6 O at 1.88–1.96 Å
Co ×1 at 0.0000 0.5013 0.5000; neighbours 6 O at 1.89–1.95 Å
Co ×1 at 0.5000 0.3763 0.5000; neighbours 6 O at 1.89–1.93 Å
Co ×1 at 0.5000 0.1246 0.5000; neighbours 6 O at 1.87–1.96 Å
O ×2 at 0.2515 0.0092 0.2771; neighbours 1 Co at 1.87 Å, 1 Mn at 1.89 Å, 4 Li at 1.94–2.24 Å
O ×2 at 0.7804 0.8779 0.2696; neighbours 1 Mn at 1.83 Å, 1 Co at 1.93 Å, 4 Li at 1.96–2.10 Å
O ×2 at 0.2539 0.7423 0.2722; neighbours 2 Co at 1.88–1.92 Å, 4 Li at 1.94–2.07 Å
O ×2 at 0.7647 0.6236 0.2849; neighbours 3 Co at 1.89–1.92 Å, 3 Li at 2.02–2.16 Å
O ×2 at 0.2619 0.4973 0.2817; neighbours 3 Co at 1.89–1.96 Å, 3 Li at 2.01–2.19 Å
O ×2 at 0.7607 0.3735 0.2790; neighbours 1 Mn at 1.91 Å, 2 Co at 1.92–1.95 Å, 3 Li at 2.07–2.19 Å
O ×2 at 0.2556 0.2520 0.2790; neighbours 1 Mn at 1.89 Å, 2 Co at 1.93–1.96 Å, 3 Li at 2.08–2.16 Å
O ×2 at 0.7605 0.1283 0.2790; neighbours 2 Mn at 1.91–2.02 Å, 1 Co at 1.92 Å, 3 Li at 2.06–2.22 Å
Volume 256.0 Å³ per formula unit, formation energy −60.78 eV per formula unit